# Crystal structures (computed, ±0.03 eV/atom)

AsSeCl3F6
Space group P2_1/c (No. 14), 44 atoms in the conventional cell
Cell: a = 7.492 Å, b = 9.282 Å, c = 11.857 Å, β = 99.68 °
As ×4 at 0.1945 0.2576 0.0746; neighbours 6 F at 1.71–1.74 Å
Se ×4 at 0.8243 0.1771 0.3060; neighbours 3 Cl at 2.10 Å
Cl ×4 at 0.2800 0.5589 0.3419; neighbours 1 Se at 2.11 Å
Cl ×4 at 0.7915 0.1113 0.7422; neighbours 1 Se at 2.10 Å
Cl ×4 at 0.5994 0.1703 0.3919; neighbours 1 Se at 2.11 Å
F ×4 at 0.9859 0.2989 0.5015; neighbours 1 As at 1.74 Å
F ×4 at 0.0981 0.0770 0.5974; neighbours 1 As at 1.74 Å
F ×4 at 0.2460 0.3225 0.9480; neighbours 1 As at 1.72 Å
F ×4 at 0.7130 0.9064 0.9479; neighbours 1 As at 1.71 Å
F ×4 at 0.3977 0.1834 0.6479; neighbours 1 As at 1.71 Å
F ×4 at 0.1329 0.3042 0.7004; neighbours 1 As at 1.73 Å
Volume 203.2 Å³ per formula unit, formation energy -1.622 eV/atom

---

Pb4FeAs2Cl4O8
Space group P-1 (No. 2), 19 atoms in the conventional cell
Cell: a = 5.514 Å, b = 6.479 Å, c = 9.824 Å, α = 99.96 °, β = 96.99 °, γ = 93.50 °
Fe ×1 at 0.0000 0.5000 0.0000; neighbours 4 O at 1.80–1.89 Å, 2 Cl at 2.63 Å
As ×2 at 0.1599 0.7140 0.2683; neighbours 4 O at 1.74–1.93 Å
Pb ×2 at 0.7381 0.7884 0.5411; neighbours 4 O at 2.46–2.68 Å, 4 Cl at 2.90–3.19 Å
Pb ×2 at 0.6596 0.9338 0.1658; neighbours 4 O at 2.36–2.58 Å, 4 Cl at 3.11–3.42 Å
Cl ×2 at 0.2581 0.6625 0.6062; neighbours 4 Pb at 2.90–3.11 Å
Cl ×2 at 0.8110 0.7853 0.8677; neighbours 1 Fe at 2.63 Å, 4 Pb at 3.15–3.42 Å
O ×2 at 0.4433 0.8617 0.3481; neighbours 1 As at 1.80 Å, 3 Pb at 2.36–2.65 Å
O ×2 at 0.9822 0.9045 0.3429; neighbours 1 As at 1.74 Å, 3 Pb at 2.37–2.68 Å
O ×2 at 0.2559 0.6932 0.1010; neighbours 1 As at 1.77 Å, 1 Fe at 1.89 Å, 1 Pb at 2.58 Å
O ×2 at 0.8607 0.5823 0.1553; neighbours 1 Fe at 1.80 Å, 1 As at 1.93 Å, 1 Pb at 2.58 Å
Volume 341.9 Å³ per formula unit, formation energy -1.149 eV/atom

---

Hg4HfAs2Cl6
Space group Pbca (No. 61), 104 atoms in the conventional cell
Cell: a = 13.239 Å, b = 13.409 Å, c = 16.689 Å
Hf ×8 at 0.7022 0.9917 0.6157; neighbours 6 Cl at 2.44–2.48 Å
Hg ×8 at 0.7211 0.2251 0.3727; neighbours 2 As at 2.44 Å, 1 Cl at 3.19 Å
Hg ×8 at 0.4721 0.2862 0.4987; neighbours 2 As at 2.46 Å, 2 Cl at 2.93–3.23 Å
Hg ×8 at 0.5879 0.4849 0.3562; neighbours 2 As at 2.46 Å, 2 Cl at 3.14–3.22 Å
Hg ×8 at 0.4660 0.2402 0.2503; neighbours 2 As at 2.44 Å, 1 Cl at 3.14 Å
As ×8 at 0.5551 0.3045 0.3677; neighbours 4 Hg at 2.44–2.46 Å
As ×8 at 0.8959 0.1668 0.3721; neighbours 4 Hg at 2.44–2.46 Å
Cl ×8 at 0.7687 0.0787 0.7339; neighbours 1 Hf at 2.46 Å
Cl ×8 at 0.8731 0.9922 0.5551; neighbours 1 Hf at 2.48 Å, 1 Hg at 3.22 Å
Cl ×8 at 0.5326 0.9879 0.6749; neighbours 1 Hf at 2.45 Å, 1 Hg at 3.14 Å
Cl ×8 at 0.6631 0.1489 0.5479; neighbours 1 Hf at 2.45 Å, 2 Hg at 3.19–3.23 Å
Cl ×8 at 0.6453 0.8988 0.4966; neighbours 1 Hf at 2.46 Å, 1 Hg at 2.93 Å
Cl ×8 at 0.7423 0.8338 0.6816; neighbours 1 Hf at 2.44 Å, 1 Hg at 3.14 Å
Volume 370.3 Å³ per formula unit, formation energy -1.062 eV/atom